Crystal structure (calculated, ±0.7 kcal/mol per atom)

Lu2Si2O7
Space group C2/m (No. 12), 22 atoms in the conventional cell
Cell: a = 6.744 Å, b = 8.809 Å, c = 4.708 Å, β = 101.97 °
Lu ×4 at 0.5000 0.1926 0.5000; neighbours 6 O at 2.19–2.26 Å
Si ×4 at 0.7798 0.0000 0.0882; neighbours 4 O at 1.62 Å
O ×8 at 0.2365 0.8483 0.7201; neighbours 1 Si at 1.63 Å, 2 Lu at 2.19–2.26 Å
O ×2 at 0.0000 0.0000 0.0000; neighbours 2 Si at 1.62 Å
O ×4 at 0.3845 0.0000 0.2158; neighbours 1 Si at 1.62 Å, 2 Lu at 2.20 Å
Volume 136.8 Å³ per formula unit, formation energy -921 kcal/mol